Mixtures of solids and their lowest-energy products at 0 K (calculated, from a machine-learned potential)

ZnF2 + NbF5: no products of lower energy found

Nd2S3 + 2 La → Nd + 2 LaS + NdS
Formation energies (eV): Nd2S3 -12.107; La 0.000; Nd 0.000; LaS -4.773; NdS -4.745.
ΔE = 1×(0.000) + 2×(-4.773) + 1×(-4.745) − 1×(-12.107) − 2×(0.000) ≈ -2.18 ± 0.2 eV

3 XeF2 + 2 Ga → 3 Xe + 2 GaF3
Formation energies (eV): XeF2 -1.571; Ga 0.000; Xe 0.000; GaF3 -11.765.
ΔE = 3×(0.000) + 2×(-11.765) − 3×(-1.571) − 2×(0.000) ≈ -18.82 ± 0.2 eV

AgBr + CuBr2: no products of lower energy found

HgTe + Eu → Hg + EuTe
Formation energies (eV): HgTe -0.406; Eu 0.000; Hg 0.000; EuTe -4.002.
ΔE = 1×(0.000) + 1×(-4.002) − 1×(-0.406) − 1×(0.000) ≈ -3.60 ± 0.12 eV

Co2S3 + Ir2S3: no products of lower energy found

GeBr4 + 4 Na → Ge + 4 NaBr
Formation energies (eV): GeBr4 -3.58; Na 0.00; Ge 0.00; NaBr -3.68.
ΔE = 1×(0.00) + 4×(-3.68) − 1×(-3.58) − 4×(0.00) = -11.14 ± 0.18 eV

Ho2S3 + MoS2: no products of lower energy found

MgZn2Fe4O8 polymorphs (±10 kJ/mol)

1) Imm2, 174.7 Å³ per formula unit, energy above the lowest 506.2 kJ/mol; a = 5.816 Å, b = 5.837 Å, c = 10.290 Å
   Mg: 4 O at 1.97–2.00 Å
   Zn: 5 O at 2.04–2.10 Å
   Fe: 4 to 5 O at 1.91–2.08 Å
   O: 1 to 3 Fe at 1.91–2.08 Å, 0 to 2 Zn at 2.04–2.10 Å, 0 to 1 Mg at 1.97–2.00 Å

2) P1, 157.7 Å³ per formula unit, energy above the lowest 75.9 kJ/mol; a = 5.890 Å, b = 5.891 Å, c = 6.151 Å, α = 90.9 °, β = 116.6 °, γ = 119.8 °
   Mg: 6 O at 2.05–2.16 Å
   Zn: 4 to 6 O at 1.85–2.18 Å
   Fe: 4 to 6 O at 1.86–2.31 Å
   O: 2 to 4 Fe at 1.86–2.31 Å, 0 to 1 Mg at 2.05–2.16 Å, 0 to 2 Zn at 1.85–2.18 Å

3) P-1, 151.2 Å³ per formula unit, energy above the lowest 0.0 kJ/mol; a = 5.919 Å, b = 5.949 Å, c = 5.974 Å, α = 119.4 °, β = 118.8 °, γ = 91.1 °
   Mg: 6 O at 2.06–2.12 Å
   Zn: 6 O at 2.09–2.18 Å
   Fe: 6 O at 2.00–2.23 Å
   O: 0 to 1 Mg at 2.06–2.12 Å, 2 to 4 Fe at 2.00–2.23 Å, 1 to 2 Zn at 2.09–2.18 Å

4) C2/m, 176.5 Å³ per formula unit, energy above the lowest 93.4 kJ/mol; a = 14.987 Å, b = 2.915 Å, c = 10.223 Å, β = 127.8 °
   Mg: 6 O at 2.08–2.15 Å
   Zn: 5 O at 1.99–2.17 Å
   Fe: 5 to 6 O at 1.92–2.30 Å
   O: 0 to 2 Zn at 1.99–2.17 Å, 0 to 2 Mg at 2.08–2.15 Å, 2 to 3 Fe at 1.92–2.30 Å

FeZn13 polymorphs (±2 kcal/mol)

1) C2/m, 201.7 Å³ per formula unit, relative energy 0.0 kcal/mol
   Zn: 2 Fe at 2.53 Å, 10 Zn at 2.67–2.77 Å
   Zn: 10 Zn at 2.57–2.75 Å
   Zn: 10 Zn at 2.57–2.88 Å, 1 Fe at 2.58 Å
   Zn: 9 Zn at 2.57–2.88 Å, 1 Fe at 2.60 Å
   Zn: 10 Zn at 2.54–2.87 Å, 1 Fe at 2.58 Å
   Fe: 12 Zn at 2.53–2.60 Å
2) P-1, 206.1 Å³ per formula unit, relative energy 27.8 kcal/mol
   Zn: 9 Zn at 2.55–2.97 Å, 1 Fe at 2.90 Å
   Zn: 11 Zn at 2.60–3.01 Å, 1 Fe at 2.91 Å
   Zn: 11 Zn at 2.60–3.02 Å, 1 Fe at 2.66 Å
   Zn: 1 Fe at 2.49 Å, 11 Zn at 2.57–3.02 Å
   Zn: 10 Zn at 2.57–2.92 Å, 1 Fe at 2.66 Å
   Zn: 10 Zn at 2.55–2.86 Å
   Zn: 2 Fe at 2.49 Å, 10 Zn at 2.57–2.85 Å
   Fe: 12 Zn at 2.49–2.91 Å

Relaxed crystal structures (±1.2 kcal/mol per atom)

### Zn3Fe9P8O32
Space group P-1 (No. 2), 52 atoms in the conventional cell
Cell: a = 5.992 Å, b = 9.466 Å, c = 10.369 Å, α = 89.89 °, β = 89.00 °, γ = 89.86 °
Zn ×2 at 0.9996 0.7499 0.5002; neighbours 6 O at 2.09–2.14 Å
Zn ×1 at 0.0000 0.0000 0.0000; neighbours 6 O at 2.09–2.14 Å
Fe ×1 at 0.0000 0.5000 0.0000; neighbours 6 O at 2.08–2.17 Å
Fe ×2 at 0.7388 0.7407 0.2190; neighbours 6 O at 2.03–2.36 Å
Fe ×2 at 0.7360 0.2404 0.2189; neighbours 6 O at 2.03–2.37 Å
Fe ×2 at 0.2636 0.9904 0.2818; neighbours 6 O at 2.03–2.36 Å
Fe ×2 at 0.2638 0.4914 0.2814; neighbours 6 O at 2.03–2.35 Å
P ×2 at 0.7608 0.9646 0.4015; neighbours 4 O at 1.52–1.58 Å
P ×2 at 0.7608 0.4645 0.4013; neighbours 4 O at 1.52–1.58 Å
P ×2 at 0.2421 0.7164 0.0994; neighbours 4 O at 1.52–1.58 Å
P ×2 at 0.2387 0.2136 0.0988; neighbours 4 O at 1.53–1.58 Å
O ×2 at 0.7552 0.8445 0.0392; neighbours 1 P at 1.53 Å, 1 Fe at 2.11 Å, 1 Zn at 2.11 Å
O ×2 at 0.7523 0.3411 0.0387; neighbours 1 P at 1.53 Å, 2 Fe at 2.10–2.15 Å
O ×2 at 0.2458 0.5944 0.4607; neighbours 1 P at 1.53 Å, 1 Fe at 2.10 Å, 1 Zn at 2.12 Å
O ×2 at 0.2462 0.0942 0.4605; neighbours 1 P at 1.53 Å, 1 Fe at 2.10 Å, 1 Zn at 2.12 Å
O ×2 at 0.7773 0.6250 0.3974; neighbours 1 P at 1.52 Å, 1 Zn at 2.09 Å, 1 Fe at 2.16 Å
O ×2 at 0.7774 0.1251 0.3974; neighbours 1 P at 1.52 Å, 1 Zn at 2.09 Å, 1 Fe at 2.16 Å
O ×2 at 0.2249 0.8770 0.1036; neighbours 1 P at 1.52 Å, 1 Zn at 2.09 Å, 1 Fe at 2.16 Å
O ×2 at 0.2205 0.3744 0.1024; neighbours 1 P at 1.53 Å, 2 Fe at 2.08–2.18 Å
O ×2 at 0.5695 0.9093 0.3197; neighbours 1 P at 1.53 Å, 2 Fe at 2.03–2.15 Å
O ×2 at 0.5691 0.4092 0.3197; neighbours 1 P at 1.53 Å, 2 Fe at 2.03–2.15 Å
O ×2 at 0.4342 0.6596 0.1802; neighbours 1 P at 1.53 Å, 2 Fe at 2.03–2.15 Å
O ×2 at 0.4308 0.1591 0.1805; neighbours 1 P at 1.53 Å, 2 Fe at 2.03–2.15 Å
O ×2 at 0.9719 0.8895 0.3394; neighbours 1 P at 1.58 Å, 2 Fe at 2.07–2.36 Å, 1 Zn at 2.13 Å
O ×2 at 0.9720 0.3897 0.3389; neighbours 1 P at 1.58 Å, 2 Fe at 2.08–2.37 Å, 1 Zn at 2.14 Å
O ×2 at 0.0321 0.6421 0.1626; neighbours 1 P at 1.58 Å, 3 Fe at 2.06–2.35 Å
O ×2 at 0.0282 0.1391 0.1616; neighbours 1 P at 1.58 Å, 2 Fe at 2.07–2.36 Å, 1 Zn at 2.14 Å
Volume 588.1 Å³ per formula unit, formation energy -2628 kcal/mol

### MgMnVP2O8F2
Space group P1 (No. 1), 15 atoms in the conventional cell
Cell: a = 5.155 Å, b = 5.242 Å, c = 7.254 Å, α = 109.55 °, β = 105.08 °, γ = 97.37 °
Mg ×1 at 0.9063 0.5561 0.1655; neighbours 1 F at 1.89 Å, 4 O at 2.04–2.06 Å
Mn ×1 at 0.5137 0.5017 0.5075; neighbours 4 O at 1.87–1.97 Å, 2 F at 2.02–2.19 Å
V ×1 at 0.9981 0.9919 0.9838; neighbours 4 O at 1.88–2.04 Å, 2 F at 1.89–2.01 Å
P ×1 at 0.4413 0.1229 0.7600; neighbours 4 O at 1.52–1.57 Å
P ×1 at 0.5473 0.8799 0.2352; neighbours 4 O at 1.51–1.56 Å
O ×1 at 0.2923 0.1546 0.9194; neighbours 1 P at 1.52 Å, 1 V at 1.88 Å
O ×1 at 0.3716 0.8259 0.6018; neighbours 1 P at 1.52 Å, 1 Mn at 1.92 Å
O ×1 at 0.3679 0.3240 0.6557; neighbours 1 P at 1.52 Å, 1 Mn at 1.87 Å
O ×1 at 0.2292 0.7925 0.1381; neighbours 1 P at 1.54 Å, 1 Mg at 2.04 Å, 1 V at 2.04 Å
O ×1 at 0.7548 0.2177 0.8937; neighbours 1 P at 1.57 Å, 1 V at 1.97 Å, 1 Mg at 2.04 Å
O ×1 at 0.6492 0.6766 0.3371; neighbours 1 P at 1.56 Å, 1 Mn at 1.97 Å, 1 Mg at 2.06 Å
O ×1 at 0.6415 0.1830 0.3779; neighbours 1 P at 1.51 Å, 1 Mn at 1.91 Å
O ×1 at 0.6963 0.8217 0.0714; neighbours 1 P at 1.55 Å, 1 V at 2.04 Å, 1 Mg at 2.05 Å
F ×1 at 0.1194 0.3247 0.2533; neighbours 1 Mg at 1.89 Å, 1 V at 2.01 Å, 1 Mn at 2.19 Å
F ×1 at 0.8834 0.6770 0.7335; neighbours 1 V at 1.89 Å, 1 Mn at 2.02 Å
Volume 173.3 Å³ per formula unit, formation energy -936 kcal/mol

### CaEuHfSnO6
Space group F-43m (No. 216), 40 atoms in the conventional cell
Cell: a = 8.101 Å
Ca ×4 at 0.2500 0.7500 0.2500; neighbours 12 O at 2.86 Å
Eu ×4 at 0.7500 0.7500 0.2500; neighbours 12 O at 2.86 Å
Hf ×4 at 0.0000 0.0000 0.5000; neighbours 6 O at 2.04 Å
Sn ×4 at 0.0000 0.5000 0.5000; neighbours 6 O at 2.01 Å
O ×24 at 0.7516 0.5000 0.5000; neighbours 1 Sn at 2.01 Å, 1 Hf at 2.04 Å, 2 Ca at 2.86 Å, 2 Eu at 2.86 Å
Volume 132.9 Å³ per formula unit, formation energy -709 kcal/mol
Same arrangement of atoms: KNdInNbO6, CaTbEuNbO6, NaPrInSbO6, SrEuBiNbO6

### Pb3Tb14Se24
Space group C2 (No. 5), 82 atoms in the conventional cell
Cell: a = 12.319 Å, b = 8.681 Å, c = 19.499 Å, β = 108.37 °
Tb ×4 at 0.1660 0.0023 0.2119; neighbours 8 Se at 2.86–3.18 Å
Tb ×4 at 0.7104 0.2508 0.0381; neighbours 8 Se at 2.85–3.29 Å
Tb ×4 at 0.9941 0.4984 0.8705; neighbours 8 Se at 2.85–3.17 Å
Tb ×4 at 0.0416 0.2492 0.6977; neighbours 8 Se at 2.85–3.23 Å
Tb ×4 at 0.3241 0.5060 0.5387; neighbours 8 Se at 2.87–3.24 Å
Tb ×4 at 0.3741 0.2436 0.3781; neighbours 8 Se at 2.85–3.19 Å
Tb ×4 at 0.8310 0.6248 0.6625; neighbours 8 Se at 2.85–3.12 Å
Pb ×2 at 0.0000 0.1226 0.0000; neighbours 8 Se at 3.01–3.19 Å
Pb ×4 at 0.3352 0.3771 0.1690; neighbours 8 Se at 2.96–3.22 Å
Se ×4 at 0.4944 0.3126 0.0836; neighbours 4 Tb at 2.86–3.18 Å, 2 Pb at 3.00–3.16 Å
Se ×4 at 0.2453 0.0625 0.0878; neighbours 4 Tb at 2.86–3.14 Å, 2 Pb at 3.01–3.18 Å
Se ×4 at 0.8245 0.3204 0.7455; neighbours 5 Tb at 2.87–3.16 Å, 1 Pb at 2.99 Å
Se ×4 at 0.0665 0.5644 0.7448; neighbours 5 Tb at 2.87–3.18 Å, 1 Pb at 3.22 Å
Se ×4 at 0.3588 0.9364 0.9664; neighbours 4 Tb at 2.85–3.17 Å, 2 Pb at 3.00–3.19 Å
Se ×4 at 0.9399 0.1854 0.1357; neighbours 4 Tb at 2.85–3.23 Å, 2 Pb at 3.01–3.13 Å
Se ×4 at 0.6578 0.8253 0.4189; neighbours 5 Tb at 2.85–3.09 Å
Se ×4 at 0.7248 0.1843 0.2070; neighbours 5 Tb at 2.86–3.29 Å, 1 Pb at 3.19 Å
Se ×4 at 0.4715 0.4301 0.6971; neighbours 5 Tb at 2.88–3.19 Å, 1 Pb at 2.96 Å
Se ×4 at 0.9021 0.0615 0.4161; neighbours 5 Tb at 2.85–3.24 Å
Se ×4 at 0.1922 0.4253 0.6323; neighbours 5 Tb at 2.87–3.07 Å
Se ×4 at 0.8913 0.6905 0.5360; neighbours 5 Tb at 2.85–3.05 Å
Volume 989.5 Å³ per formula unit, formation energy -1784 kcal/mol

### Al11NO17
Space group Ama2 (No. 40), 116 atoms in the conventional cell
Cell: a = 22.857 Å, b = 9.675 Å, c = 5.588 Å
Al ×8 at 0.8946 0.1679 0.0107; neighbours 6 O at 1.79–2.04 Å
Al ×8 at 0.8951 0.4166 0.2594; neighbours 6 O at 1.79–2.03 Å
Al ×8 at 0.1055 0.5835 0.7621; neighbours 6 O at 1.79–2.04 Å
Al ×8 at 0.3308 0.3330 0.0110; neighbours 4 O at 1.73–1.88 Å
Al ×8 at 0.4761 0.3332 0.0099; neighbours 4 O at 1.79 Å
Al ×4 at 0.5000 0.0000 0.0110; neighbours 6 O at 1.88 Å
N ×4 at 0.7500 0.5791 0.7496; neighbours 1 O at 1.36 Å
O ×8 at 0.3575 0.5007 0.0117; neighbours 3 Al at 1.73–1.82 Å
O ×8 at 0.3575 0.7488 0.2597; neighbours 3 Al at 1.73–1.82 Å
O ×8 at 0.6444 0.7515 0.2643; neighbours 3 Al at 1.73–1.83 Å
O ×8 at 0.4511 0.1574 0.0110; neighbours 4 Al at 1.80–2.04 Å
O ×8 at 0.4513 0.4208 0.2744; neighbours 4 Al at 1.80–2.04 Å
O ×8 at 0.5487 0.5788 0.7462; neighbours 4 Al at 1.79–2.04 Å
O ×8 at 0.9448 0.3331 0.0093; neighbours 4 Al at 1.81–1.97 Å
O ×4 at 0.2500 0.3504 0.9598; neighbours 1 N at 1.36 Å, 2 Al at 1.88 Å
O ×8 at 0.3614 0.9998 0.0103; neighbours 3 Al at 1.79 Å
Volume 308.9 Å³ per formula unit, formation energy -2092 kcal/mol

### SmFeGe2
Space group P2_1/m (No. 11), 8 atoms in the conventional cell
Cell: a = 4.380 Å, b = 4.164 Å, c = 8.189 Å, β = 104.02 °
Sm ×2 at 0.3870 0.2500 0.7919; neighbours 10 Ge at 3.00–3.43 Å, 5 Fe at 3.13–3.58 Å, 6 Sm at 3.91–4.38 Å
Fe ×2 at 0.1167 0.2500 0.3887; neighbours 5 Ge at 2.28–2.42 Å, 2 Fe at 3.10 Å, 5 Sm at 3.13–3.58 Å
Ge ×2 at 0.0613 0.2500 0.0994; neighbours 1 Fe at 2.32 Å, 2 Ge at 2.62 Å, 6 Sm at 3.13–3.39 Å
Ge ×2 at 0.6827 0.2500 0.4971; neighbours 4 Fe at 2.28–2.42 Å, 2 Ge at 2.63 Å, 4 Sm at 3.00–3.43 Å
Volume 72.4 Å³ per formula unit, formation energy -56 kcal/mol

### Mg2La
Space group Cmcm (No. 63), 12 atoms in the conventional cell
Cell: a = 4.996 Å, b = 12.870 Å, c = 5.227 Å
La ×4 at 0.0000 0.5960 0.7500; neighbours 12 Mg at 3.21–4.34 Å, 4 La at 3.60–5.00 Å
Mg ×4 at 0.5000 0.4013 0.7500; neighbours 4 Mg at 3.10–3.33 Å, 7 La at 3.54–3.93 Å
Mg ×4 at 0.0000 0.2586 0.7500; neighbours 4 Mg at 3.10–3.33 Å, 5 La at 3.21–4.34 Å
Volume 84.0 Å³ per formula unit, formation energy -6 kcal/mol

### CePt2Si2
Space group P4/nmm (No. 129), 10 atoms in the conventional cell, origin choice 2
Cell: a = 4.226 Å, c = 9.789 Å
Ce ×2 at 0.2500 0.2500 0.2544; neighbours 9 Si at 3.20–3.78 Å, 9 Pt at 3.23–3.59 Å, 4 Ce at 4.23 Å
Si ×2 at 0.7500 0.2500 0.5000; neighbours 4 Pt at 2.42 Å, 4 Ce at 3.20 Å
Si ×2 at 0.7500 0.7500 0.1322; neighbours 5 Pt at 2.42–2.48 Å, 5 Ce at 3.22–3.78 Å
Pt ×2 at 0.2500 0.7500 0.0000; neighbours 4 Si at 2.48 Å, 4 Pt at 2.99 Å, 4 Ce at 3.27 Å
Pt ×2 at 0.2500 0.2500 0.6208; neighbours 5 Si at 2.42 Å, 5 Ce at 3.23–3.59 Å
Volume 87.4 Å³ per formula unit, formation energy -131 kcal/mol
Same arrangement of atoms: SmIr2Ge2, NdRh2P2, GdPt2Si2, TbPt2Ge2

Zn2FeS3 polymorphs (±7 meV/atom)

1) Imm2, 119.0 Å³ per formula unit, relative energy 1 meV/atom
   Zn: 4 S at 2.34 Å
   Fe: 4 S at 2.35 Å
   S: 3 Zn at 2.34 Å, 1 Fe at 2.36 Å
   S: 2 Zn at 2.34 Å, 2 Fe at 2.35 Å
2) R3, 119.2 Å³ per formula unit, relative energy 2 meV/atom
   Zn: 4 S at 2.34 Å
   Zn: 4 S at 2.34 Å
   Fe: 4 S at 2.35 Å
   Fe: 4 S at 2.35 Å
   S: 3 Zn at 2.34 Å, 1 Fe at 2.36 Å
   S: 3 Zn at 2.34 Å, 1 Fe at 2.36 Å
   S: 4 Zn at 2.34 Å
   S: 2 Zn at 2.34 Å, 2 Fe at 2.35 Å
3) P3m1, 118.9 Å³ per formula unit, relative energy 0 meV/atom
   Zn: 4 S at 2.34 Å
   Zn: 4 S at 2.34 Å
   Fe: 4 S at 2.35 Å
   S: 3 Zn at 2.34 Å, 1 Fe at 2.36 Å
   S: 4 Zn at 2.34 Å
   S: 1 Zn at 2.34 Å, 3 Fe at 2.35 Å